Relaxed crystal structures (computed, ±0.05 eV per atom)

### Hf2N2O
Space group P1 (No. 1), 40 atoms in the conventional cell
Cell: a = 8.661 Å, b = 8.697 Å, c = 8.713 Å, α = 109.64 °, β = 109.21 °, γ = 109.39 °
Hf ×1 at 0.5023 0.4907 0.4999; neighbours 3 N at 2.06–2.17 Å, 3 O at 2.14–2.25 Å
Hf ×1 at 0.2135 0.7574 0.4652; neighbours 3 N at 2.06–2.15 Å, 3 O at 2.15–2.23 Å
Hf ×1 at 0.4721 0.7207 0.2515; neighbours 4 N at 2.07–2.13 Å, 2 O at 2.34 Å
Hf ×1 at 0.9644 0.2075 0.2494; neighbours 3 O at 2.09–2.20 Å, 3 N at 2.12–2.15 Å
Hf ×1 at 0.2935 0.2478 0.0338; neighbours 3 N at 2.06–2.17 Å, 3 O at 2.14–2.23 Å
Hf ×1 at 0.2524 0.0245 0.2843; neighbours 5 N at 2.10–2.23 Å, 1 O at 2.37 Å
Hf ×1 at 0.2493 0.5309 0.7838; neighbours 4 N at 2.12–2.21 Å, 2 O at 2.13–2.18 Å
Hf ×1 at 0.7481 0.9732 0.7151; neighbours 3 N at 2.06–2.16 Å, 3 O at 2.12–2.25 Å
Hf ×1 at 0.9917 0.5051 0.9950; neighbours 4 N at 2.09–2.17 Å, 2 O at 2.23–2.25 Å
Hf ×1 at 0.5023 0.0024 0.0025; neighbours 2 O at 2.14–2.17 Å, 4 N at 2.15–2.19 Å
Hf ×1 at 0.7454 0.4707 0.2129; neighbours 4 N at 2.10–2.22 Å, 2 O at 2.21–2.27 Å
Hf ×1 at 0.9986 0.9979 0.4885; neighbours 5 N at 2.10–2.23 Å, 1 O at 2.31 Å
Hf ×1 at 0.7089 0.7514 0.9672; neighbours 5 N at 2.11–2.20 Å, 1 O at 2.26 Å
Hf ×1 at 0.5349 0.2873 0.7497; neighbours 6 N at 2.13–2.28 Å
Hf ×1 at 0.0353 0.7818 0.7508; neighbours 3 N at 2.06–2.14 Å, 3 O at 2.11–2.27 Å
Hf ×1 at 0.7870 0.2496 0.5420; neighbours 5 N at 2.12–2.20 Å, 1 O at 2.21 Å
N ×1 at 0.5389 0.5104 0.2708; neighbours 4 Hf at 2.11–2.17 Å
N ×1 at 0.7377 0.0107 0.9658; neighbours 4 Hf at 2.13–2.19 Å
N ×1 at 0.5055 0.7704 0.0439; neighbours 4 Hf at 2.08–2.20 Å
N ×1 at 0.9582 0.7249 0.4710; neighbours 4 Hf at 2.13–2.23 Å
N ×1 at 0.2409 0.7661 0.2311; neighbours 4 Hf at 2.10–2.17 Å
N ×1 at 0.4564 0.4922 0.7237; neighbours 4 Hf at 2.11–2.20 Å
N ×1 at 0.0440 0.2726 0.5310; neighbours 4 Hf at 2.12–2.20 Å
N ×1 at 0.9701 0.9562 0.2272; neighbours 4 Hf at 2.10–2.16 Å
N ×1 at 0.9927 0.5413 0.7671; neighbours 4 Hf at 2.06–2.21 Å
N ×1 at 0.2572 0.9895 0.0310; neighbours 4 Hf at 2.14–2.19 Å
N ×1 at 0.4876 0.2250 0.9547; neighbours 4 Hf at 2.06–2.22 Å
N ×1 at 0.7766 0.5506 0.0181; neighbours 4 Hf at 2.09–2.26 Å
N ×1 at 0.7657 0.2309 0.7755; neighbours 4 Hf at 2.06–2.17 Å
N ×1 at 0.7262 0.9634 0.4572; neighbours 4 Hf at 2.07–2.19 Å
N ×1 at 0.2744 0.0324 0.5496; neighbours 4 Hf at 2.06–2.23 Å
N ×1 at 0.5351 0.2618 0.4808; neighbours 4 Hf at 2.06–2.28 Å
O ×1 at 0.7713 0.7283 0.7301; neighbours 4 Hf at 2.11–2.26 Å
O ×1 at 0.2276 0.2818 0.2658; neighbours 4 Hf at 2.09–2.37 Å
O ×1 at 0.2781 0.7630 0.7286; neighbours 4 Hf at 2.15–2.23 Å
O ×1 at 0.4663 0.7406 0.5235; neighbours 4 Hf at 2.15–2.34 Å
O ×1 at 0.0300 0.0487 0.7775; neighbours 4 Hf at 2.12–2.31 Å
O ×1 at 0.2197 0.4423 0.9776; neighbours 4 Hf at 2.13–2.35 Å
O ×1 at 0.7292 0.2381 0.2700; neighbours 4 Hf at 2.14–2.21 Å
O ×1 at 0.0107 0.4600 0.2365; neighbours 4 Hf at 2.15–2.27 Å
Volume 63.3 Å³ per formula unit, formation energy -11.94 eV per formula unit

### Hf2N2O
Space group P2_1/m (No. 11), 10 atoms in the conventional cell
Cell: a = 4.267 Å, b = 3.416 Å, c = 8.616 Å, β = 100.38 °
Hf ×2 at 0.7110 0.7500 0.3935; neighbours 6 N at 2.09–2.43 Å
Hf ×2 at 0.8763 0.7500 0.8293; neighbours 3 O at 1.99–2.19 Å, 4 N at 2.17–2.60 Å
N ×2 at 0.6686 0.2500 0.2506; neighbours 4 Hf at 2.09–2.30 Å
N ×2 at 0.7848 0.2500 0.5976; neighbours 6 Hf at 2.13–2.60 Å
O ×2 at 0.1877 0.7500 0.0611; neighbours 3 Hf at 1.99–2.19 Å
Volume 61.8 Å³ per formula unit, formation energy -11.51 eV per formula unit

### Hf2N2O
Space group Pm (No. 6), 30 atoms in the conventional cell
Cell: a = 8.083 Å, b = 3.264 Å, c = 13.721 Å, β = 99.38 °
Hf ×1 at 0.8220 0.0000 0.9928; neighbours 3 N at 2.07–2.40 Å, 4 O at 2.15–2.27 Å
Hf ×1 at 0.4557 0.0000 0.8810; neighbours 3 N at 2.11–2.31 Å, 4 O at 2.14–2.32 Å
Hf ×1 at 0.8137 0.5000 0.7782; neighbours 5 N at 2.10–2.29 Å, 1 O at 2.16 Å
Hf ×1 at 0.1745 0.5000 0.7161; neighbours 2 O at 2.08–2.14 Å, 4 N at 2.13–2.27 Å
Hf ×1 at 0.5001 0.0000 0.6060; neighbours 4 N at 2.12–2.30 Å, 2 O at 2.15 Å
Hf ×1 at 0.8570 0.0000 0.5631; neighbours 5 N at 2.12–2.40 Å, 2 O at 2.13 Å
Hf ×1 at 0.1184 0.5000 0.4294; neighbours 3 N at 2.06–2.16 Å, 4 O at 2.20–2.39 Å
Hf ×1 at 0.5014 0.5000 0.3833; neighbours 4 N at 2.03–2.78 Å, 3 O at 2.31–2.51 Å
Hf ×1 at 0.8229 0.0000 0.2820; neighbours 6 N at 2.10–2.31 Å
Hf ×1 at 0.1809 0.0000 0.2169; neighbours 5 N at 2.07–2.29 Å, 1 O at 2.18 Å
Hf ×1 at 0.5540 0.5000 0.1206; neighbours 6 N at 2.15–2.37 Å, 1 O at 2.25 Å
Hf ×1 at 0.1935 0.5000 0.0162; neighbours 5 N at 2.14–2.46 Å, 2 O at 2.18–2.25 Å
N ×1 at 0.6823 0.0000 0.8242; neighbours 4 Hf at 2.10–2.40 Å
N ×1 at 0.3428 0.0000 0.7151; neighbours 4 Hf at 2.12–2.31 Å
N ×1 at 0.9860 0.0000 0.7336; neighbours 5 Hf at 2.27–2.40 Å
N ×1 at 0.6916 0.5000 0.6293; neighbours 5 Hf at 2.12–2.38 Å
N ×1 at 0.6179 0.0000 0.4641; neighbours 4 Hf at 2.11–2.30 Å
N ×1 at 0.9645 0.0000 0.4321; neighbours 4 Hf at 2.06–2.19 Å
N ×1 at 0.0212 0.5000 0.2728; neighbours 5 Hf at 2.16–2.31 Å
N ×1 at 0.6591 0.5000 0.2827; neighbours 4 Hf at 2.03–2.25 Å
N ×1 at 0.3312 0.5000 0.1900; neighbours 5 Hf at 2.10–2.78 Å
N ×1 at 0.0643 0.0000 0.0711; neighbours 4 Hf at 2.07–2.14 Å
N ×1 at 0.7287 0.0000 0.1269; neighbours 4 Hf at 2.10–2.15 Å
N ×1 at 0.3858 0.0000 0.0257; neighbours 5 Hf at 2.15–2.37 Å
O ×1 at 0.6235 0.5000 0.9681; neighbours 5 Hf at 2.25–2.32 Å
O ×1 at 0.2827 0.5000 0.8689; neighbours 4 Hf at 2.14–2.25 Å
O ×1 at 0.9419 0.5000 0.9294; neighbours 4 Hf at 2.15–2.18 Å
O ×1 at 0.0281 0.5000 0.5764; neighbours 4 Hf at 2.08–2.25 Å
O ×1 at 0.3577 0.5000 0.5323; neighbours 4 Hf at 2.15–2.51 Å
O ×1 at 0.2967 0.0000 0.3720; neighbours 5 Hf at 2.18–2.39 Å
Volume 59.5 Å³ per formula unit, formation energy -11.63 eV per formula unit

### HfTaNO3
Space group Pm (No. 6), 6 atoms in the conventional cell
Cell: a = 3.751 Å, b = 3.358 Å, c = 5.091 Å, β = 90.99 °
Hf ×1 at 0.0543 0.5000 0.2289; neighbours 5 O at 2.08–2.20 Å, 2 N at 2.24 Å
Ta ×1 at 0.5715 0.0000 0.7692; neighbours 2 N at 1.98–2.15 Å, 5 O at 2.03–2.20 Å
N ×1 at 0.0492 0.0000 0.9390; neighbours 2 Ta at 1.98–2.15 Å, 2 Hf at 2.24 Å
O ×1 at 0.4086 0.5000 0.5774; neighbours 2 Ta at 2.03 Å, 1 Hf at 2.20 Å
O ×1 at 0.8677 0.0000 0.4369; neighbours 1 Ta at 2.04 Å, 2 Hf at 2.11 Å
O ×1 at 0.5487 0.5000 0.0486; neighbours 2 Hf at 2.08 Å, 2 Ta at 2.20 Å
Volume 64.1 Å³ per formula unit, formation energy -17.02 eV per formula unit

### HfTaNO3
Space group P2_1 (No. 4), 12 atoms in the conventional cell
Cell: a = 5.032 Å, b = 5.082 Å, c = 5.256 Å, β = 99.02 °
Hf ×2 at 0.7185 0.4630 0.5367; neighbours 5 O at 2.04–2.20 Å, 2 N at 2.25–2.28 Å
Ta ×2 at 0.7122 0.0541 0.0373; neighbours 5 O at 1.94–2.18 Å, 2 N at 2.04 Å
N ×2 at 0.4468 0.2668 0.2106; neighbours 2 Ta at 2.04 Å, 2 Hf at 2.25–2.28 Å
O ×2 at 0.9416 0.3062 0.8979; neighbours 2 Ta at 1.94–2.13 Å, 1 Hf at 2.20 Å
O ×2 at 0.0764 0.6571 0.6045; neighbours 2 Hf at 2.04–2.07 Å, 1 Ta at 2.08 Å
O ×2 at 0.5536 0.7538 0.2698; neighbours 2 Hf at 2.12 Å, 2 Ta at 2.18 Å
Volume 66.4 Å³ per formula unit, formation energy -17.49 eV per formula unit

### PbHfN2
Space group P4/nmm (No. 129), 8 atoms in the conventional cell, origin choice 2
Cell: a = 4.007 Å, c = 7.920 Å
Hf ×2 at 0.7500 0.7500 0.5980; neighbours 5 N at 2.04–2.15 Å
Pb ×2 at 0.7500 0.7500 0.1371; neighbours 5 N at 2.23–2.83 Å
N ×2 at 0.7500 0.2500 0.5000; neighbours 4 Hf at 2.15 Å
N ×2 at 0.7500 0.7500 0.8557; neighbours 1 Hf at 2.04 Å, 5 Pb at 2.23–2.83 Å
Volume 63.6 Å³ per formula unit, formation energy -2.78 eV per formula unit
Same arrangement of atoms: SrZrN2, SrSnN2, PbZrN2, CaGeN2

### Hf2N2S
Space group P-3m1 (No. 164), 5 atoms in the conventional cell
Cell: a = 3.572 Å, c = 6.387 Å
Hf ×2 at 0.6667 0.3333 0.7046; neighbours 4 N at 2.11–2.17 Å, 3 S at 2.79 Å
S ×1 at 0.0000 0.0000 0.0000; neighbours 6 Hf at 2.79 Å
N ×2 at 0.6667 0.3333 0.3652; neighbours 4 Hf at 2.11–2.17 Å
Volume 70.6 Å³ per formula unit, formation energy -9.50 eV per formula unit
Same arrangement of atoms: Tb2SeO2, Ce2SeO2, Th2N2Se, Pr2SeO2

### Hf2N2Se
Space group P-3m1 (No. 164), 5 atoms in the conventional cell
Cell: a = 3.603 Å, c = 6.593 Å
Hf ×2 at 0.6667 0.3333 0.6966; neighbours 4 N at 2.12–2.16 Å, 3 Se at 2.89 Å
Se ×1 at 0.0000 0.0000 0.0000; neighbours 6 Hf at 2.89 Å
N ×2 at 0.6667 0.3333 0.3684; neighbours 4 Hf at 2.12–2.16 Å
Volume 74.1 Å³ per formula unit, formation energy -9.03 eV per formula unit
Same arrangement of atoms: Nd2SeO2, Tm2SeO2, Tb2SeO2, Yb2TeO2

---

Relaxed crystal structures (±1.2 kcal/mol per atom)

Sr5Hf2N6
Space group C2/c (No. 15), 52 atoms in the conventional cell
Cell: a = 11.062 Å, b = 7.032 Å, c = 13.742 Å, β = 103.83 °
Sr ×8 at 0.5264 0.2440 0.5086; neighbours 5 N at 2.53–3.16 Å
Sr ×8 at 0.1557 0.8493 0.2244; neighbours 5 N at 2.56–2.83 Å
Sr ×4 at 0.5000 0.8439 0.2500; neighbours 6 N at 2.66–3.04 Å
Hf ×8 at 0.7744 0.0840 0.0667; neighbours 4 N at 2.04–2.09 Å
N ×8 at 0.9509 0.9871 0.1217; neighbours 1 Hf at 2.04 Å, 5 Sr at 2.53–3.04 Å
N ×8 at 0.6433 0.9994 0.1416; neighbours 1 Hf at 2.06 Å, 5 Sr at 2.61–2.98 Å
N ×8 at 0.2915 0.8742 0.0874; neighbours 2 Hf at 2.06–2.09 Å, 3 Sr at 2.68–3.16 Å
Volume 259.5 Å³ per formula unit, formation energy -324 kcal/mol

SrHf7N10
Space group Pc (No. 7), 36 atoms in the conventional cell
Cell: a = 6.545 Å, b = 6.657 Å, c = 13.526 Å, β = 91.96 °
Sr ×2 at 0.1141 0.9356 0.6176; neighbours 5 N at 2.38–3.11 Å
Hf ×2 at 0.4039 0.9476 0.8285; neighbours 5 N at 1.98–2.57 Å
Hf ×2 at 0.5928 0.0461 0.0374; neighbours 5 N at 1.97–2.61 Å
Hf ×2 at 0.8786 0.5832 0.0789; neighbours 5 N at 1.94–2.25 Å
Hf ×2 at 0.3047 0.5876 0.9868; neighbours 5 N at 2.00–2.21 Å
Hf ×2 at 0.1160 0.3990 0.7869; neighbours 5 N at 1.95–2.25 Å
Hf ×2 at 0.6928 0.4064 0.8793; neighbours 5 N at 1.96–2.23 Å
Hf ×2 at 0.5008 0.5800 0.6843; neighbours 5 N at 1.96–2.17 Å
N ×2 at 0.1647 0.1096 0.7840; neighbours 2 Hf at 1.95–1.98 Å, 1 Sr at 2.54 Å
N ×2 at 0.3443 0.8851 0.9859; neighbours 3 Hf at 2.00–2.22 Å, 1 Sr at 2.66 Å
N ×2 at 0.6314 0.1192 0.8866; neighbours 3 Hf at 1.96–2.12 Å
N ×2 at 0.8291 0.8680 0.0625; neighbours 2 Hf at 1.94–1.97 Å, 1 Sr at 2.38 Å
N ×2 at 0.7987 0.4658 0.7321; neighbours 4 Hf at 2.17–2.23 Å
N ×2 at 0.4860 0.8744 0.6801; neighbours 3 Hf at 1.96–2.15 Å, 1 Sr at 2.58 Å
N ×2 at 0.1995 0.5224 0.1350; neighbours 4 Hf at 2.17–2.25 Å, 1 Sr at 3.11 Å
N ×2 at 0.0036 0.4779 0.9357; neighbours 4 Hf at 2.19–2.24 Å
N ×2 at 0.4027 0.5619 0.8354; neighbours 5 Hf at 2.17–2.57 Å
N ×2 at 0.5938 0.4382 0.0325; neighbours 5 Hf at 2.17–2.61 Å
Volume 294.5 Å³ per formula unit, formation energy -618 kcal/mol

HfTiN2
Space group R-3m (No. 166), 12 atoms in the conventional cell
Cell: a = 3.115 Å, c = 15.077 Å
Hf ×3 at 0.6667 0.3333 0.3333; neighbours 6 N at 2.22 Å
Ti ×3 at 0.3333 0.6667 0.1667; neighbours 6 N at 2.17 Å
N ×6 at 0.6667 0.3333 0.0859; neighbours 3 Ti at 2.17 Å, 3 Hf at 2.22 Å
Volume 42.2 Å³ per formula unit, formation energy -166 kcal/mol
Same arrangement of atoms: SrEuSe2, NaErSe2, LiErS2, SrEuS2

HfTiN2
Space group P4/mmm (No. 123), 4 atoms in the conventional cell
Cell: a = 3.111 Å, c = 4.391 Å
Hf ×1 at 0.5000 0.5000 0.0000; neighbours 6 N at 2.20 Å
Ti ×1 at 0.0000 0.0000 0.5000; neighbours 6 N at 2.20 Å
N ×1 at 0.5000 0.5000 0.5000; neighbours 2 Hf at 2.20 Å, 4 Ti at 2.20 Å
N ×1 at 0.0000 0.0000 0.0000; neighbours 2 Ti at 2.20 Å, 4 Hf at 2.20 Å
Volume 42.5 Å³ per formula unit, formation energy -165 kcal/mol
Same arrangement of atoms: LiYSe2, AgSnTe2, LiErS2, LiSmS2